Relaxed crystal structure (computed, ±0.05 eV/atom)

### PmHf
Space group P-6m2 (No. 187), 2 atoms in the conventional cell
Cell: a = 3.308 Å, c = 5.510 Å
Pm ×1 at 0.0000 0.0000 0.0000; neighbours 6 Pm at 3.31 Å, 6 Hf at 3.35 Å
Hf ×1 at 0.3333 0.6667 0.5000; neighbours 6 Hf at 3.31 Å, 6 Pm at 3.35 Å
Volume 52.2 Å³ per formula unit, formation energy 0.178 eV/atom
Same arrangement of atoms: LiMg, NaAc, PrY, ReOs